## Polymorphs of C2TeN4S2I2 (computed, machine-learned potential, ±7 kJ/mol)

1) P1, 272.5 Å³ per formula unit, relative energy 0.0 kJ/mol; a = 7.540 Å, b = 8.128 Å, c = 10.177 Å, α = 67.3 °, β = 75.2 °, γ = 73.8 °
   Te: 1 S at 2.22–2.42 Å, 1 to 2 I at 2.69–2.80 Å
   C: 2 N at 1.19–1.38 Å, 0 to 1 S at 1.59–1.70 Å
   S: 0 to 1 C at 1.59–1.70 Å, 0 to 1 Te at 2.22–2.42 Å
   I: 0 to 1 Te at 2.69–2.80 Å, 0 to 1 N at 2.06 Å
   N: 1 C at 1.19–1.38 Å, 0 to 1 N at 1.29–1.55 Å, 0 to 1 I at 2.06 Å
2) C2/c, 279.5 Å³ per formula unit, relative energy 4.9 kJ/mol; a = 12.033 Å, b = 8.391 Å, c = 11.521 Å, β = 106.0 °
   Te: 2 I at 2.74 Å
   C: 2 N at 1.38 Å, 1 S at 1.60 Å
   S: 1 C at 1.60 Å
   I: 1 Te at 2.74 Å
   N: 1 N at 1.29 Å, 1 C at 1.38 Å